# Relaxed crystal structures (computed, from a machine-learned potential, ±0.7 kcal/mol per atom)

### Na2ZrSiO5
Space group P2_1/c (No. 14), 72 atoms in the conventional cell
Cell: a = 13.809 Å, b = 5.442 Å, c = 13.640 Å, β = 119.30 °
Na ×4 at 0.4224 0.7336 0.3526; neighbours 6 O at 2.32–2.76 Å
Na ×4 at 0.6800 0.7389 0.8285; neighbours 7 O at 2.37–2.96 Å
Na ×4 at 0.0794 0.2341 0.4317; neighbours 7 O at 2.35–3.03 Å
Na ×4 at 0.1808 0.7563 0.8509; neighbours 7 O at 2.37–2.78 Å
Zr ×4 at 0.4351 0.7363 0.6277; neighbours 6 O at 2.00–2.15 Å
Zr ×4 at 0.0648 0.2610 0.1929; neighbours 6 O at 1.99–2.16 Å
Si ×4 at 0.6592 0.7204 0.0670; neighbours 4 O at 1.62–1.64 Å
Si ×4 at 0.1596 0.7762 0.0916; neighbours 4 O at 1.62–1.64 Å
O ×4 at 0.2082 0.2509 0.8495; neighbours 1 Si at 1.62 Å, 1 Zr at 2.09 Å, 3 Na at 2.53–2.78 Å
O ×4 at 0.1418 0.4331 0.6106; neighbours 1 Si at 1.64 Å, 1 Zr at 2.16 Å, 2 Na at 2.41 Å
O ×4 at 0.9105 0.2880 0.0419; neighbours 1 Si at 1.63 Å, 1 Zr at 2.12 Å, 3 Na at 2.37–3.03 Å
O ×4 at 0.6235 0.6009 0.4598; neighbours 1 Si at 1.62 Å, 1 Zr at 2.12 Å, 2 Na at 2.44–2.53 Å
O ×4 at 0.5896 0.8008 0.1298; neighbours 1 Si at 1.63 Å, 1 Zr at 2.13 Å, 2 Na at 2.37 Å
O ×4 at 0.8825 0.4012 0.8417; neighbours 1 Si at 1.62 Å, 1 Zr at 2.11 Å, 2 Na at 2.46–2.49 Å
O ×4 at 0.4980 0.0262 0.7296; neighbours 2 Zr at 2.00–2.05 Å, 4 Na at 2.32–2.76 Å
O ×4 at 0.6347 0.4306 0.0296; neighbours 1 Si at 1.64 Å, 1 Zr at 2.15 Å, 2 Na at 2.36–2.47 Å
O ×4 at 0.9928 0.0341 0.7655; neighbours 2 Zr at 1.99–2.04 Å, 4 Na at 2.35–2.78 Å
O ×4 at 0.2910 0.7778 0.6394; neighbours 1 Si at 1.63 Å, 1 Zr at 2.09 Å, 3 Na at 2.55–2.96 Å
Volume 111.7 Å³ per formula unit, formation energy -634 kcal/mol

### Na2ZrSi3O10
Space group P2_12_12_1 (No. 19), 64 atoms in the conventional cell
Cell: a = 6.867 Å, b = 9.742 Å, c = 13.132 Å
Na ×4 at 0.7047 0.9118 0.5770; neighbours 6 O at 2.46–2.96 Å
Na ×4 at 0.5861 0.7742 0.8505; neighbours 8 O at 2.43–2.95 Å
Zr ×4 at 0.7628 0.5377 0.3016; neighbours 6 O at 2.04–2.15 Å
Si ×4 at 0.6153 0.1270 0.8349; neighbours 4 O at 1.61–1.66 Å
Si ×4 at 0.7117 0.5177 0.5556; neighbours 4 O at 1.60–1.66 Å
Si ×4 at 0.9619 0.6987 0.6695; neighbours 4 O at 1.60–1.64 Å
O ×4 at 0.7456 0.5847 0.1488; neighbours 1 Si at 1.61 Å, 1 Zr at 2.06 Å, 1 Na at 2.71 Å
O ×4 at 0.5656 0.2887 0.8309; neighbours 1 Si at 1.61 Å, 1 Zr at 2.10 Å, 2 Na at 2.52–2.60 Å
O ×4 at 0.8567 0.6531 0.7726; neighbours 1 Si at 1.60 Å, 1 Zr at 2.07 Å, 1 Na at 2.43 Å
O ×4 at 0.8142 0.6685 0.5738; neighbours 2 Si at 1.64 Å, 1 Na at 2.49 Å
O ×4 at 0.4754 0.5501 0.5628; neighbours 2 Si at 1.66 Å, 2 Na at 2.64–2.95 Å
O ×4 at 0.3692 0.7315 0.0232; neighbours 2 Na at 2.56–2.74 Å
O ×4 at 0.7139 0.5405 0.9489; neighbours 1 Si at 1.60 Å, 1 Zr at 2.08 Å, 1 Na at 2.76 Å
O ×4 at 0.0120 0.8591 0.6648; neighbours 1 Si at 1.60 Å, 1 Zr at 2.04 Å, 1 Na at 2.46 Å
O ×4 at 0.1531 0.6048 0.6462; neighbours 2 Si at 1.62 Å, 1 Na at 2.96 Å
O ×4 at 0.4600 0.5530 0.7676; neighbours 1 Si at 1.61 Å, 1 Zr at 2.15 Å, 2 Na at 2.57–2.71 Å
Volume 219.6 Å³ per formula unit, formation energy -1012 kcal/mol

### Na2ZrSi2O7
Space group P-1 (No. 2), 24 atoms in the conventional cell
Cell: a = 5.408 Å, b = 6.563 Å, c = 8.786 Å, α = 71.39 °, β = 87.00 °, γ = 85.44 °
Na ×2 at 0.7433 0.8792 0.0987; neighbours 8 O at 2.36–3.02 Å
Na ×2 at 0.2365 0.3467 0.4968; neighbours 8 O at 2.42–2.92 Å
Zr ×2 at 0.2170 0.7095 0.7289; neighbours 6 O at 2.05–2.14 Å
Si ×2 at 0.3204 0.9385 0.3359; neighbours 4 O at 1.60–1.67 Å
Si ×2 at 0.7739 0.3519 0.8537; neighbours 4 O at 1.60–1.67 Å
O ×2 at 0.8805 0.8713 0.6602; neighbours 1 Si at 1.60 Å, 1 Zr at 2.05 Å, 1 Na at 2.42 Å
O ×2 at 0.7064 0.2795 0.5134; neighbours 1 Si at 1.62 Å, 1 Zr at 2.13 Å, 3 Na at 2.47–2.92 Å
O ×2 at 0.2849 0.8835 0.1662; neighbours 2 Si at 1.67 Å, 3 Na at 2.36–3.02 Å
O ×2 at 0.8400 0.2817 0.0406; neighbours 1 Si at 1.61 Å, 1 Zr at 2.05 Å, 2 Na at 2.62–2.80 Å
O ×2 at 0.3946 0.9955 0.6780; neighbours 1 Si at 1.62 Å, 1 Zr at 2.09 Å, 2 Na at 2.42–2.46 Å
O ×2 at 0.0217 0.4324 0.7458; neighbours 1 Si at 1.62 Å, 1 Zr at 2.14 Å, 3 Na at 2.38–2.62 Å
O ×2 at 0.5311 0.5082 0.7958; neighbours 1 Si at 1.60 Å, 1 Zr at 2.06 Å, 2 Na at 2.72–2.91 Å
Volume 147.2 Å³ per formula unit, formation energy -863 kcal/mol

### Na2ZrSi3O11
Space group Pna2_1 (No. 33), 68 atoms in the conventional cell
Cell: a = 12.819 Å, b = 6.618 Å, c = 11.717 Å
Na ×4 at 0.6443 0.5554 0.7438; neighbours 6 O at 2.40–2.76 Å
Na ×4 at 0.9045 0.6553 0.9969; neighbours 6 O at 2.36–2.66 Å
Zr ×4 at 0.5540 0.8496 0.2519; neighbours 6 O at 2.07–2.11 Å
Si ×4 at 0.7887 0.6097 0.2846; neighbours 4 O at 1.60–1.63 Å
Si ×4 at 0.9143 0.6077 0.5003; neighbours 4 O at 1.61–1.62 Å
Si ×4 at 0.8885 0.8501 0.7129; neighbours 4 O at 1.60–1.64 Å
O ×4 at 0.8933 0.6485 0.2128; neighbours 1 Si at 1.60 Å, 1 Zr at 2.11 Å, 2 Na at 2.53–2.76 Å
O ×4 at 0.8139 0.5682 0.4188; neighbours 2 Si at 1.62 Å
O ×4 at 0.7661 0.8993 0.7428; neighbours 2 Si at 1.63 Å, 1 Na at 2.76 Å
O ×4 at 0.7131 0.8025 0.2725; neighbours 1 Si at 1.61 Å, 1 Zr at 2.08 Å, 1 Na at 2.50 Å
O ×4 at 0.5168 0.8484 0.4247; neighbours 1 Si at 1.61 Å, 1 Zr at 2.08 Å, 1 Na at 2.42 Å
O ×4 at 0.8887 0.8057 0.5766; neighbours 2 Si at 1.62 Å
O ×4 at 0.5682 0.9130 0.0798; neighbours 1 Si at 1.61 Å, 1 Zr at 2.07 Å, 1 Na at 2.36 Å
O ×4 at 0.5366 0.5388 0.2374; neighbours 1 Si at 1.60 Å, 1 Zr at 2.08 Å, 1 Na at 2.40 Å
O ×4 at 0.9233 0.6565 0.7857; neighbours 1 Si at 1.60 Å, 1 Zr at 2.09 Å, 1 Na at 2.49 Å
O ×4 at 0.6007 0.5526 0.5316; neighbours 2 Na at 2.55–2.66 Å
O ×4 at 0.7144 0.6309 0.9386; neighbours 2 Na at 2.50–2.54 Å
Volume 248.5 Å³ per formula unit, formation energy -957 kcal/mol

### NaSmO2
Space group R-3m (No. 166), 12 atoms in the conventional cell
Cell: a = 3.495 Å, c = 16.494 Å
Na ×3 at 0.0000 0.0000 0.0000; neighbours 6 O at 2.55 Å
Sm ×3 at 0.3333 0.6667 0.1667; neighbours 6 O at 2.34 Å
O ×6 at 0.6667 0.3333 0.0949; neighbours 3 Sm at 2.34 Å, 3 Na at 2.55 Å
Volume 58.1 Å³ per formula unit, formation energy -275 kcal/mol
Same arrangement of atoms: NaTbSe2, KNaCl2, NaSmSe2, LiDySe2

### NaSmO2
Space group I4_1/amd (No. 141), 16 atoms in the conventional cell, origin choice 2
Cell: a = 4.670 Å, c = 10.595 Å
Na ×4 at 0.5000 0.7500 0.3750; neighbours 6 O at 2.36–2.96 Å
Sm ×4 at 0.5000 0.7500 0.8750; neighbours 6 O at 2.34–2.36 Å
O ×8 at 0.0000 0.2500 0.5958; neighbours 3 Sm at 2.34–2.36 Å, 3 Na at 2.36–2.96 Å
Volume 57.8 Å³ per formula unit, formation energy -277 kcal/mol
Same arrangement of atoms: AgErS2, NaYbO2, NaEuO2, NaNdO2

### NaSrSmWO6
Space group F-43m (No. 216), 40 atoms in the conventional cell
Cell: a = 8.313 Å
Na ×4 at 0.7500 0.7500 0.7500; neighbours 12 O at 2.94 Å
Sr ×4 at 0.7500 0.2500 0.7500; neighbours 12 O at 2.94 Å
Sm ×4 at 0.0000 0.0000 0.0000; neighbours 6 O at 2.25 Å
W ×4 at 0.0000 0.0000 0.5000; neighbours 6 O at 1.91 Å
O ×24 at 0.7703 0.0000 0.5000; neighbours 1 W at 1.91 Å, 1 Sm at 2.25 Å, 2 Sr at 2.94 Å, 2 Na at 2.94 Å
Volume 143.6 Å³ per formula unit, formation energy -651 kcal/mol
Same arrangement of atoms: BaInZrNbO6, KCaGdFeO6, SrEuHfNbO6, BaInHfNbO6

### NaSmTi4O12
Space group C2/m (No. 12), 36 atoms in the conventional cell
Cell: a = 7.346 Å, b = 7.851 Å, c = 7.808 Å, β = 93.96 °
Na ×2 at 0.5000 0.0000 0.5000; neighbours 8 O at 2.45–2.69 Å
Sm ×2 at 0.0000 0.0000 0.0000; neighbours 12 O at 2.37–3.13 Å
Ti ×8 at 0.7362 0.2280 0.2649; neighbours 6 O at 1.83–2.15 Å
O ×8 at 0.4844 0.7063 0.2195; neighbours 2 Ti at 1.89–1.93 Å, 1 Sm at 2.37 Å
O ×4 at 0.6871 0.0000 0.2527; neighbours 2 Ti at 1.83 Å, 1 Na at 2.45 Å, 1 Sm at 3.13 Å
O ×4 at 0.7415 0.0000 0.7591; neighbours 2 Ti at 2.15 Å, 1 Sm at 2.58 Å, 1 Na at 2.60 Å
O ×4 at 0.2500 0.7500 0.0000; neighbours 2 Ti at 2.09 Å, 2 Sm at 2.69 Å
O ×4 at 0.2500 0.7500 0.5000; neighbours 2 Ti at 1.84 Å, 2 Na at 2.69 Å
Volume 224.6 Å³ per formula unit, formation energy -1081 kcal/mol